Relaxed crystal structure (calculated, ±1.2 kcal/mol per atom)

MgGa2
Space group P4_2/mnm (No. 136), 6 atoms in the conventional cell
Cell: a = 5.411 Å, c = 5.109 Å
Mg ×2 at 0.5000 0.5000 0.0000; neighbours 6 Ga at 2.58–2.84 Å
Ga ×4 at 0.8371 0.8371 0.0000; neighbours 1 Ga at 2.49 Å, 3 Mg at 2.58–2.84 Å
Volume 74.8 Å³ per formula unit, formation energy 26 kcal/mol